# Crystal structures (calculated, machine-learned potential, ±0.04 eV per atom)

### Cs2Mo3SeO12
Space group P6_3 (No. 173), 36 atoms in the conventional cell
Cell: a = 7.297 Å, c = 12.240 Å
Cs ×2 at 0.6667 0.3333 0.2370; neighbours 15 O at 3.01–3.73 Å
Cs ×2 at 0.6667 0.3333 0.6006; neighbours 18 O at 3.10–4.04 Å
Mo ×6 at 0.7944 0.6606 0.8980; neighbours 6 O at 1.71–2.16 Å
Se ×2 at 0.0000 0.0000 0.1719; neighbours 3 O at 1.70 Å
O ×6 at 0.7554 0.8725 0.2303; neighbours 1 Se at 1.70 Å, 1 Mo at 2.16 Å, 3 Cs at 3.10–3.73 Å
O ×6 at 0.4526 0.9117 0.3525; neighbours 2 Mo at 1.80–2.11 Å, 3 Cs at 3.02–4.04 Å
O ×6 at 0.1236 0.8702 0.9107; neighbours 2 Mo at 1.78–2.11 Å, 2 Cs at 3.37–3.50 Å
O ×6 at 0.5961 0.7974 0.5318; neighbours 1 Mo at 1.71 Å, 3 Cs at 3.01–3.77 Å
Volume 282.2 Å³ per formula unit, formation energy -35.34 eV per formula unit
Same arrangement of atoms: Cs2Mo3TeO12, Cs2W3SeO12

### ThMo2O8
Space group Pbca (No. 61), 88 atoms in the conventional cell
Cell: a = 9.609 Å, b = 14.437 Å, c = 10.316 Å
Th ×8 at 0.2268 0.1083 0.0350; neighbours 8 O at 2.36–2.45 Å
Mo ×8 at 0.4960 0.0599 0.7742; neighbours 4 O at 1.76–1.78 Å
Mo ×8 at 0.3099 0.1497 0.3967; neighbours 4 O at 1.76 Å
O ×8 at 0.2653 0.1806 0.2371; neighbours 1 Mo at 1.76 Å, 1 Th at 2.36 Å
O ×8 at 0.1139 0.3785 0.3234; neighbours 1 Mo at 1.76 Å, 1 Th at 2.45 Å
O ×8 at 0.9916 0.1480 0.0802; neighbours 1 Mo at 1.76 Å, 1 Th at 2.38 Å
O ×8 at 0.3738 0.4884 0.1661; neighbours 1 Mo at 1.76 Å, 1 Th at 2.40 Å
O ×8 at 0.2318 0.2289 0.5040; neighbours 1 Mo at 1.76 Å, 1 Th at 2.37 Å
O ×8 at 0.4139 0.1337 0.8892; neighbours 1 Mo at 1.78 Å, 1 Th at 2.37 Å
O ×8 at 0.4165 0.4693 0.6456; neighbours 1 Mo at 1.76 Å, 1 Th at 2.42 Å
O ×8 at 0.2439 0.4624 0.9259; neighbours 1 Mo at 1.76 Å, 1 Th at 2.40 Å
Volume 178.9 Å³ per formula unit, formation energy -28.60 eV per formula unit

### CoO2
Space group Pnnm (No. 58), 6 atoms in the conventional cell
Cell: a = 4.101 Å, b = 4.384 Å, c = 2.832 Å
Co ×2 at 0.0000 0.0000 0.5000; neighbours 6 O at 1.84 Å
O ×4 at 0.7691 0.8369 0.0000; neighbours 3 Co at 1.84 Å
Volume 25.5 Å³ per formula unit, formation energy -2.93 eV per formula unit


# Crystal structure (±0.03 eV/atom)

LiFe3P3O11
Space group P2_1/c (No. 14), 72 atoms in the conventional cell
Cell: a = 7.578 Å, b = 9.091 Å, c = 11.618 Å, β = 92.32 °
Li ×4 at 0.0475 0.6543 0.4523; neighbours 5 O at 2.02–2.43 Å
Fe ×4 at 0.0793 0.4323 0.7652; neighbours 6 O at 1.97–2.48 Å
Fe ×4 at 0.5174 0.3439 0.9417; neighbours 6 O at 2.05–2.53 Å
Fe ×4 at 0.4405 0.4287 0.6319; neighbours 6 O at 2.11–2.48 Å
P ×4 at 0.2316 0.1348 0.8781; neighbours 4 O at 1.51–1.58 Å
P ×4 at 0.2179 0.1200 0.6290; neighbours 4 O at 1.49–1.60 Å
P ×4 at 0.2944 0.7236 0.7897; neighbours 4 O at 1.51–1.55 Å
O ×4 at 0.0612 0.0583 0.9038; neighbours 1 P at 1.51 Å, 2 Li at 2.02–2.08 Å, 1 Fe at 2.48 Å
O ×4 at 0.0384 0.0549 0.6122; neighbours 1 P at 1.49 Å, 1 Fe at 2.04 Å
O ×4 at 0.1156 0.7914 0.7635; neighbours 1 P at 1.51 Å, 1 Fe at 1.97 Å, 1 Li at 2.33 Å
O ×4 at 0.2261 0.3003 0.8791; neighbours 1 P at 1.51 Å, 2 Fe at 2.08–2.33 Å
O ×4 at 0.2124 0.2891 0.6231; neighbours 1 P at 1.54 Å, 2 Fe at 2.14–2.36 Å, 1 Li at 2.18 Å
O ×4 at 0.2956 0.5625 0.7458; neighbours 1 P at 1.55 Å, 2 Fe at 2.04–2.13 Å
O ×4 at 0.2911 0.0800 0.7566; neighbours 2 P at 1.58–1.60 Å
O ×4 at 0.3949 0.4151 0.4515; neighbours 1 P at 1.54 Å, 3 Fe at 2.11–2.53 Å
O ×4 at 0.3369 0.7427 0.9204; neighbours 1 P at 1.55 Å, 2 Fe at 2.06–2.48 Å, 1 Li at 2.43 Å
O ×4 at 0.3626 0.0517 0.5593; neighbours 1 P at 1.52 Å, 2 Fe at 2.07–2.10 Å
O ×4 at 0.4438 0.8070 0.7298; neighbours 1 P at 1.55 Å, 2 Fe at 2.05–2.11 Å
Volume 199.9 Å³ per formula unit, formation energy -2.228 eV/atom